Relaxed crystal structures (calculated, ±0.05 eV per atom)

SrCrSi4O10
Space group P4/ncc (No. 130), 64 atoms in the conventional cell
Cell: a = 7.449 Å, c = 15.507 Å
Sr ×4; neighbours 8 O at 2.51–2.78 Å
Cr ×4; neighbours 4 O at 1.99 Å
Si ×16; neighbours 4 O at 1.58–1.63 Å
O ×16; neighbours 1 Si at 1.58 Å, 1 Cr at 1.99 Å, 1 Sr at 2.51 Å
O ×16; neighbours 2 Si at 1.63 Å, 1 Sr at 2.78 Å
O ×8; neighbours 2 Si at 1.61 Å
Volume 215.1 Å³ per formula unit, formation energy -49.60 eV per formula unit

Tm2PdPt
Space group Fm-3m (No. 225), 16 atoms in the conventional cell
Cell: a = 6.829 Å
Tm ×8; neighbours 4 Pt at 2.96 Å, 4 Pd at 2.96 Å, 6 Tm at 3.41 Å
Pd ×4; neighbours 8 Tm at 2.96 Å, 6 Pt at 3.41 Å
Pt ×4; neighbours 8 Tm at 2.96 Å, 6 Pd at 3.41 Å
Volume 79.6 Å³ per formula unit, formation energy -4.45 eV per formula unit

LaH6P3O12
Space group P-6 (No. 174), 22 atoms in the conventional cell
Cell: a = 6.642 Å, c = 6.166 Å
La ×1; neighbours 9 O at 2.53–2.58 Å
P ×3; neighbours 4 O at 1.48–1.59 Å
H ×6; neighbours 1 O at 0.97 Å
O ×3; neighbours 2 P at 1.59 Å
O ×6; neighbours 1 P at 1.48 Å, 1 La at 2.53 Å
O ×3; neighbours 2 H at 0.97 Å, 1 La at 2.58 Å
Volume 235.5 Å³ per formula unit, formation energy -47.22 eV per formula unit

GdMoB4
Space group Pbam (No. 55), 24 atoms in the conventional cell
Cell: a = 6.037 Å, b = 11.676 Å, c = 3.624 Å
Gd ×4; neighbours 14 B at 2.68–2.82 Å, 4 Mo at 3.10–3.13 Å, 5 Gd at 3.62–3.82 Å
B ×4; neighbours 3 B at 1.83–1.87 Å, 2 Mo at 2.37 Å, 4 Gd at 2.77–2.81 Å
B ×4; neighbours 3 B at 1.78–1.86 Å, 2 Mo at 2.39 Å, 4 Gd at 2.77–2.80 Å
B ×4; neighbours 3 B at 1.76–1.78 Å, 4 Mo at 2.37 Å, 2 Gd at 2.68 Å
B ×4; neighbours 3 B at 1.78–1.87 Å, 2 Mo at 2.40 Å, 4 Gd at 2.73–2.82 Å
Mo ×4; neighbours 10 B at 2.37–2.40 Å, 3 Mo at 2.48–3.62 Å, 4 Gd at 3.10–3.13 Å
Volume 63.9 Å³ per formula unit, formation energy -3.84 eV per formula unit

CaSnO2
Space group C2/m (No. 12), 32 atoms in the conventional cell
Cell: a = 17.321 Å, b = 3.529 Å, c = 10.372 Å, β = 92.89 °
Ca ×4; neighbours 4 O at 2.17–2.45 Å
Ca ×4; neighbours 4 O at 2.18–2.42 Å
Sn ×4; neighbours 3 O at 1.96–2.18 Å
Sn ×4; neighbours 3 O at 2.04–2.19 Å
O ×4; neighbours 3 Sn at 2.04–2.18 Å
O ×4; neighbours 1 Sn at 1.96 Å, 2 Ca at 2.20 Å
O ×4; neighbours 4 Ca at 2.17–2.28 Å
O ×4; neighbours 2 Sn at 2.19 Å, 2 Ca at 2.42–2.45 Å
Volume 79.1 Å³ per formula unit, formation energy -8.56 eV per formula unit

CaCO3
Space group C222_1 (No. 20), 20 atoms in the conventional cell
Cell: a = 6.174 Å, b = 8.677 Å, c = 3.706 Å
Ca ×4; neighbours 10 O at 2.28–3.03 Å
C ×4; neighbours 4 O at 1.34–1.46 Å
O ×4; neighbours 2 C at 1.46 Å, 2 Ca at 2.68 Å
O ×8; neighbours 1 C at 1.34 Å, 4 Ca at 2.28–3.03 Å
Volume 49.6 Å³ per formula unit, formation energy -11.18 eV per formula unit

Na2Ge4O9
Space group P-3c1 (No. 165), 90 atoms in the conventional cell
Cell: a = 11.260 Å, c = 9.651 Å
Na ×12; neighbours 7 O at 2.42–2.81 Å
Ge ×12; neighbours 4 O at 1.73–1.77 Å
Ge ×6; neighbours 4 O at 1.75–1.79 Å
Ge ×4; neighbours 6 O at 1.86–1.88 Å
Ge ×2; neighbours 6 O at 1.91 Å
O ×12; neighbours 2 Ge at 1.73–1.86 Å, 2 Na at 2.59–2.81 Å
O ×12; neighbours 2 Ge at 1.75–1.91 Å, 1 Na at 2.43 Å
O ×6; neighbours 2 Ge at 1.76 Å, 2 Na at 2.54 Å
O ×12; neighbours 2 Ge at 1.73–1.88 Å, 1 Na at 2.55 Å
O ×12; neighbours 2 Ge at 1.77–1.79 Å, 2 Na at 2.42–2.76 Å
Volume 176.6 Å³ per formula unit, formation energy -30.67 eV per formula unit

Zr6NiAl2
Space group P-62m (No. 189), 9 atoms in the conventional cell
Cell: a = 7.894 Å, c = 3.345 Å
Zr ×3; neighbours 2 Ni at 2.62 Å, 2 Al at 2.99 Å, 10 Zr at 3.18–3.49 Å
Zr ×3; neighbours 4 Al at 2.93 Å, 1 Ni at 3.17 Å, 12 Zr at 3.18–4.17 Å
Al ×2; neighbours 9 Zr at 2.93–2.99 Å
Ni ×1; neighbours 9 Zr at 2.62–3.17 Å
Volume 180.5 Å³ per formula unit, formation energy -3.29 eV per formula unit

Relaxed crystal structures (±1.2 kcal/mol per atom)

YCu2Al
Space group Amm2 (No. 38), 8 atoms in the conventional cell
Cell: a = 4.198 Å, b = 3.540 Å, c = 9.537 Å
Y ×2 at 0.0000 0.0000 0.2765; neighbours 7 Cu at 2.63–2.88 Å, 6 Al at 3.39–3.48 Å, 4 Y at 3.54–4.20 Å
Al ×2 at 0.5000 0.5000 0.4856; neighbours 7 Cu at 2.60–2.86 Å, 6 Y at 3.39–3.48 Å
Cu ×2 at 0.5000 0.5000 0.1859; neighbours 2 Cu at 2.46 Å, 3 Al at 2.60–2.86 Å, 4 Y at 2.88 Å
Cu ×2 at 0.0000 0.0000 0.5523; neighbours 2 Cu at 2.46 Å, 3 Y at 2.63–2.78 Å, 4 Al at 2.82 Å
Volume 70.9 Å³ per formula unit, formation energy −17 kcal/mol

LiHo2Ir
Space group Fm-3m (No. 225), 16 atoms in the conventional cell
Cell: a = 6.856 Å
Li ×4 at 0.0000 0.0000 0.0000; neighbours 8 Ho at 2.97 Å
Ho ×8 at 0.7500 0.2500 0.7500; neighbours 4 Li at 2.97 Å, 4 Ir at 2.97 Å, 6 Ho at 3.43 Å
Ir ×4 at 0.5000 0.5000 0.5000; neighbours 8 Ho at 2.97 Å
Volume 80.6 Å³ per formula unit, formation energy −51 kcal/mol
Same arrangement of atoms: LiY2Ga, Pm2CdGe, Eu2HgGa, Y2IrCu

Ga2O3
Space group P1 (No. 1), 80 atoms in the conventional cell
Cell: a = 9.895 Å, b = 9.922 Å, c = 10.228 Å, α = 85.97 °, β = 84.45 °, γ = 84.75 °
Ga: neighbours 4 to 5 O at 1.79–2.21 Å
O: neighbours 2 to 4 Ga at 1.79–2.21 Å
Volume 62.1 Å³ per formula unit, formation energy −242 kcal/mol

SrB8O13
Space group P2_1/c (No. 14), 176 atoms in the conventional cell
Cell: a = 8.375 Å, b = 16.609 Å, c = 13.798 Å, β = 106.27 °
Sr ×4 at 0.9897 0.5008 0.2188; neighbours 10 O at 2.52–3.30 Å
Sr ×4 at 0.4027 0.7423 0.5433; neighbours 10 O at 2.56–3.12 Å
B ×4 at 0.0689 0.9015 0.9747; neighbours 3 O at 1.35–1.38 Å
B ×4 at 0.7265 0.3450 0.1829; neighbours 3 O at 1.35–1.37 Å
B ×4 at 0.2329 0.2145 0.2302; neighbours 3 O at 1.35–1.42 Å
B ×4 at 0.5712 0.4646 0.1127; neighbours 3 O at 1.34–1.37 Å
B ×4 at 0.5495 0.9126 0.9467; neighbours 3 O at 1.36–1.37 Å
B ×4 at 0.1122 0.3168 0.1162; neighbours 4 O at 1.44–1.50 Å
B ×4 at 0.5562 0.5253 0.6554; neighbours 3 O at 1.34–1.38 Å
B ×4 at 0.6681 0.8509 0.2402; neighbours 3 O at 1.35–1.39 Å
B ×4 at 0.7950 0.2860 0.7481; neighbours 3 O at 1.34–1.40 Å
B ×4 at 0.2536 0.5872 0.3554; neighbours 4 O at 1.44–1.47 Å
B ×4 at 0.8892 0.3299 0.3621; neighbours 4 O at 1.45–1.50 Å
B ×4 at 0.8392 0.8742 0.0357; neighbours 3 O at 1.34–1.38 Å
B ×4 at 0.0478 0.8924 0.5291; neighbours 3 O at 1.35–1.38 Å
B ×4 at 0.2244 0.1535 0.4750; neighbours 3 O at 1.34–1.40 Å
B ×4 at 0.6555 0.4471 0.8971; neighbours 3 O at 1.35–1.38 Å
B ×4 at 0.6311 0.8912 0.6515; neighbours 4 O at 1.44–1.50 Å
O ×4 at 0.8248 0.4418 0.9216; neighbours 2 B at 1.37 Å, 1 Sr at 2.96 Å
O ×4 at 0.9127 0.6038 0.0677; neighbours 2 B at 1.38–1.40 Å, 1 Sr at 2.63 Å
O ×4 at 0.4488 0.8856 0.6418; neighbours 2 B at 1.35–1.50 Å, 1 Sr at 2.71 Å
O ×4 at 0.9058 0.5838 0.4717; neighbours 2 B at 1.36 Å
O ×4 at 0.8314 0.3571 0.4480; neighbours 2 B at 1.37–1.47 Å, 1 Sr at 2.59 Å
O ×4 at 0.4035 0.4780 0.0867; neighbours 2 B at 1.37 Å
O ×4 at 0.5769 0.5140 0.4084; neighbours 2 B at 1.37 Å
O ×4 at 0.0471 0.8519 0.4439; neighbours 2 B at 1.35–1.48 Å, 1 Sr at 3.30 Å
O ×4 at 0.8093 0.6213 0.8053; neighbours 2 B at 1.35–1.50 Å, 1 Sr at 2.72 Å
O ×4 at 0.6809 0.5245 0.1436; neighbours 2 B at 1.34–1.47 Å, 1 Sr at 2.53 Å
O ×4 at 0.7736 0.6981 0.9441; neighbours 2 B at 1.34–1.45 Å
O ×4 at 0.2721 0.7362 0.8347; neighbours 2 B at 1.37–1.40 Å, 1 Sr at 2.80 Å
O ×4 at 0.3974 0.6224 0.4254; neighbours 2 B at 1.36–1.44 Å, 1 Sr at 2.56 Å
O ×4 at 0.5365 0.6025 0.6852; neighbours 2 B at 1.37 Å, 1 Sr at 3.04 Å
O ×4 at 0.0917 0.2417 0.1641; neighbours 2 B at 1.35–1.44 Å
O ×4 at 0.6686 0.6290 0.5167; neighbours 2 B at 1.37 Å, 1 Sr at 3.02 Å
O ×4 at 0.2937 0.5099 0.3149; neighbours 2 B at 1.34–1.47 Å, 1 Sr at 2.52 Å
O ×4 at 0.7412 0.8640 0.7455; neighbours 2 B at 1.35–1.44 Å, 1 Sr at 3.15 Å
O ×4 at 0.8311 0.2536 0.8429; neighbours 2 B at 1.37–1.47 Å, 1 Sr at 2.84 Å
O ×4 at 0.6492 0.8417 0.5678; neighbours 2 B at 1.35–1.46 Å, 1 Sr at 2.59 Å
O ×4 at 0.9318 0.6647 0.6176; neighbours 2 B at 1.34–1.45 Å
O ×4 at 0.6255 0.1124 0.6043; neighbours 2 B at 1.37 Å, 1 Sr at 3.12 Å
O ×4 at 0.8151 0.3646 0.7346; neighbours 2 B at 1.34–1.45 Å, 1 Sr at 2.74 Å
O ×4 at 0.8816 0.4327 0.6026; neighbours 2 B at 1.35–1.45 Å, 1 Sr at 2.64 Å
O ×4 at 0.3608 0.2305 0.7763; neighbours 2 B at 1.38–1.42 Å, 1 Sr at 2.72 Å
O ×4 at 0.8147 0.1199 0.7698; neighbours 2 B at 1.35–1.50 Å, 1 Sr at 2.69 Å
Volume 230.3 Å³ per formula unit, formation energy −1433 kcal/mol